Crystal structures (calculated, ±1.2 kcal/mol per atom)

### Hg4As2O7
Space group Pnma (No. 62), 52 atoms in the conventional cell
Cell: a = 9.869 Å, b = 12.154 Å, c = 7.277 Å
Hg ×8; neighbours 1 O at 2.11 Å, 1 Hg at 2.53 Å
Hg ×8; neighbours 3 O at 2.24–2.48 Å, 1 Hg at 2.52 Å
As ×4; neighbours 4 O at 1.66–1.78 Å
As ×4; neighbours 4 O at 1.67–1.74 Å
O ×4; neighbours 1 As at 1.69 Å, 2 Hg at 2.24 Å
O ×4; neighbours 2 As at 1.74–1.78 Å
O ×4; neighbours 1 As at 1.67 Å, 2 Hg at 2.45 Å
O ×8; neighbours 1 As at 1.68 Å, 1 Hg at 2.11 Å
O ×8; neighbours 1 As at 1.66 Å, 1 Hg at 2.48 Å
Volume 218.2 Å³ per formula unit, formation energy -295 kcal/mol

### LiScSi2O6
Space group C2/c (No. 15), 40 atoms in the conventional cell
Cell: a = 9.723 Å, b = 8.947 Å, c = 5.341 Å, β = 110.28 °
Li ×4; neighbours 4 O at 2.04–2.06 Å
Sc ×4; neighbours 6 O at 2.01–2.21 Å
Si ×8; neighbours 4 O at 1.60–1.64 Å
O ×8; neighbours 2 Si at 1.63 Å
O ×8; neighbours 1 Si at 1.64 Å, 1 Li at 2.04 Å, 2 Sc at 2.10–2.21 Å
O ×8; neighbours 1 Si at 1.60 Å, 1 Sc at 2.01 Å, 1 Li at 2.06 Å
Volume 108.9 Å³ per formula unit, formation energy -766 kcal/mol

### LiNi6P7O24
Space group P2_1/m (No. 11), 76 atoms in the conventional cell
Cell: a = 5.229 Å, b = 26.156 Å, c = 6.303 Å, β = 107.22 °
Li ×2; neighbours 3 O at 1.87–1.92 Å
Ni ×4; neighbours 6 O at 2.02–2.21 Å
Ni ×4; neighbours 5 O at 1.97–2.03 Å
Ni ×4; neighbours 6 O at 1.98–2.32 Å
P ×4; neighbours 4 O at 1.49–1.58 Å
P ×2; neighbours 4 O at 1.50–1.56 Å
P ×4; neighbours 4 O at 1.50–1.59 Å
P ×4; neighbours 4 O at 1.51–1.61 Å
O ×4; neighbours 1 P at 1.53 Å, 2 Ni at 2.02 Å
O ×2; neighbours 1 P at 1.51 Å, 2 Ni at 2.16 Å
O ×4; neighbours 1 P at 1.50 Å, 1 Ni at 1.97 Å
O ×4; neighbours 1 P at 1.53 Å, 2 Ni at 2.02–2.03 Å
O ×4; neighbours 2 P at 1.56–1.61 Å
O ×4; neighbours 1 P at 1.51 Å, 1 Li at 1.87 Å, 1 Ni at 2.03 Å
O ×4; neighbours 1 P at 1.52 Å, 2 Ni at 2.03–2.21 Å
O ×4; neighbours 1 P at 1.52 Å, 2 Ni at 2.02–2.09 Å
O ×4; neighbours 1 P at 1.49 Å, 1 Ni at 1.98 Å
O ×4; neighbours 1 P at 1.53 Å, 2 Ni at 2.05 Å
O ×4; neighbours 2 P at 1.58 Å
O ×4; neighbours 1 P at 1.51 Å, 2 Ni at 2.03–2.08 Å
O ×2; neighbours 1 P at 1.50 Å, 1 Li at 1.92 Å, 2 Ni at 2.32 Å
Volume 411.7 Å³ per formula unit, formation energy -1917 kcal/mol

### TaNb2Mo
Space group P4/mmm (No. 123), 4 atoms in the conventional cell
Cell: a = 4.594 Å, c = 3.252 Å
Ta ×1; neighbours 8 Nb at 2.81 Å, 4 Mo at 3.25 Å, 2 Ta at 3.25 Å
Nb ×2; neighbours 4 Mo at 2.81 Å, 4 Ta at 2.81 Å, 6 Nb at 3.25 Å
Mo ×1; neighbours 8 Nb at 2.81 Å, 4 Ta at 3.25 Å, 2 Mo at 3.25 Å
Volume 68.6 Å³ per formula unit, formation energy -4 kcal/mol
Same arrangement of atoms: ScFeRh2, LiCrIr2, CaRh2In, Pd2CdTl